Relaxed crystal structures (computed, ±5 kJ/mol per atom)

### SrNiSmO4
Space group Cmcm (No. 63), 28 atoms in the conventional cell
Cell: a = 5.311 Å, b = 12.053 Å, c = 5.343 Å
Sr ×4 at 0.5000 0.8948 0.7500; neighbours 9 O at 2.37–2.68 Å
Sm ×4 at 0.0000 0.8834 0.2500; neighbours 9 O at 2.30–2.72 Å
Ni ×4 at 0.0000 0.7511 0.7500; neighbours 6 O at 1.88–2.10 Å
O ×4 at 0.5000 0.5744 0.2500; neighbours 1 Ni at 2.10 Å, 3 Sm at 2.30–2.72 Å, 2 Sr at 2.68 Å
O ×4 at 0.0000 0.5915 0.7500; neighbours 1 Ni at 1.92 Å, 3 Sr at 2.37–2.68 Å, 2 Sm at 2.67 Å
O ×8 at 0.2500 0.7500 0.5000; neighbours 2 Ni at 1.88 Å, 2 Sm at 2.48 Å, 2 Sr at 2.57 Å
Volume 85.5 Å³ per formula unit, formation energy -1790 kJ/mol

---

### Ca2Zn
Space group Pnnm (No. 58), 6 atoms in the conventional cell
Cell: a = 7.128 Å, b = 7.468 Å, c = 3.956 Å
Ca ×4 at 0.7250 0.8387 0.5000; neighbours 3 Zn at 2.99–3.03 Å, 11 Ca at 3.96–4.29 Å
Zn ×2 at 0.5000 0.5000 0.5000; neighbours 6 Ca at 2.99–3.03 Å
Volume 105.3 Å³ per formula unit, formation energy 8 kJ/mol

---

### SrCa3Mn3TiO12
Space group Pm (No. 6), 20 atoms in the conventional cell
Cell: a = 7.435 Å, b = 3.827 Å, c = 7.484 Å, β = 90.02 °
Sr ×1 at 0.2450 0.0000 0.7505; neighbours 12 O at 2.49–2.93 Å
Ca ×1 at 0.7541 0.0000 0.2491; neighbours 12 O at 2.41–2.93 Å
Ca ×1 at 0.7507 0.0000 0.7530; neighbours 12 O at 2.43–2.96 Å
Ca ×1 at 0.2493 0.0000 0.2410; neighbours 12 O at 2.41–2.92 Å
Ti ×1 at 0.5012 0.5000 0.4957; neighbours 6 O at 1.90–1.97 Å
Mn ×1 at 0.9968 0.5000 0.0018; neighbours 6 O at 1.87–1.91 Å
Mn ×1 at 0.9991 0.5000 0.4952; neighbours 6 O at 1.85–1.95 Å
Mn ×1 at 0.5018 0.5000 0.0011; neighbours 6 O at 1.86–1.91 Å
O ×1 at 0.9937 0.0000 0.0059; neighbours 2 Mn at 1.91 Å, 3 Ca at 2.55–2.62 Å, 1 Sr at 2.67 Å
O ×1 at 0.5055 0.0000 0.4988; neighbours 2 Ti at 1.91 Å, 3 Ca at 2.63–2.71 Å, 1 Sr at 2.70 Å
O ×1 at 0.5061 0.0000 0.0049; neighbours 2 Mn at 1.91 Å, 3 Ca at 2.60–2.62 Å, 1 Sr at 2.72 Å
O ×1 at 0.9933 0.0000 0.4965; neighbours 2 Mn at 1.91 Å, 3 Ca at 2.57–2.70 Å, 1 Sr at 2.67 Å
O ×1 at 0.9518 0.5000 0.7519; neighbours 2 Mn at 1.90–1.95 Å, 2 Ca at 2.43 Å, 2 Sr at 2.90 Å
O ×1 at 0.2491 0.5000 0.9627; neighbours 2 Mn at 1.90 Å, 2 Sr at 2.49 Å, 2 Ca at 2.83 Å
O ×1 at 0.5440 0.5000 0.7553; neighbours 1 Mn at 1.87 Å, 1 Ti at 1.97 Å, 2 Ca at 2.45 Å, 2 Sr at 2.93 Å
O ×1 at 0.2459 0.5000 0.5351; neighbours 1 Mn at 1.86 Å, 1 Ti at 1.92 Å, 2 Sr at 2.50 Å, 2 Ca at 2.92 Å
O ×1 at 0.0514 0.5000 0.2499; neighbours 2 Mn at 1.88–1.90 Å, 4 Ca at 2.41–2.92 Å
O ×1 at 0.7508 0.5000 0.0542; neighbours 2 Mn at 1.87–1.89 Å, 4 Ca at 2.41–2.96 Å
O ×1 at 0.4556 0.5000 0.2458; neighbours 1 Mn at 1.86 Å, 1 Ti at 1.90 Å, 4 Ca at 2.45–2.93 Å
O ×1 at 0.7548 0.5000 0.4516; neighbours 1 Mn at 1.85 Å, 1 Ti at 1.91 Å, 4 Ca at 2.44–2.96 Å
Volume 212.9 Å³ per formula unit, formation energy -5301 kJ/mol

---

### Pd20Te7
Space group R-3 (No. 148), 81 atoms in the conventional cell
Cell: a = 11.780 Å, c = 11.093 Å
Te ×3 at 0.0000 0.0000 0.0000; neighbours 12 Pd at 2.82–2.86 Å
Te ×18 at 0.1951 0.9629 0.6861; neighbours 10 Pd at 2.61–3.26 Å
Pd ×6 at 0.0000 0.0000 0.3791; neighbours 3 Te at 2.65 Å, 10 Pd at 2.68–3.28 Å
Pd ×18 at 0.1462 0.9660 0.1887; neighbours 3 Te at 2.65–2.86 Å, 10 Pd at 2.81–3.38 Å
Pd ×18 at 0.5374 0.6179 0.6052; neighbours 4 Te at 2.65–2.82 Å, 9 Pd at 2.81–3.39 Å
Pd ×18 at 0.2240 0.9912 0.4524; neighbours 4 Te at 2.61–3.26 Å, 9 Pd at 2.81–3.28 Å
Volume 444.4 Å³ per formula unit, formation energy -917 kJ/mol

---

### CsBa3Ga5Se10Cl2
Space group P1 (No. 1), 21 atoms in the conventional cell
Cell: a = 8.583 Å, b = 8.706 Å, c = 9.869 Å, α = 64.17 °, β = 64.88 °, γ = 89.97 °
Cs ×1 at 0.5104 0.6448 0.2270; neighbours 2 Cl at 3.30–3.38 Å, 8 Se at 3.53–4.13 Å
Ba ×1 at 0.2560 0.1203 0.2296; neighbours 2 Cl at 3.04–3.15 Å, 8 Se at 3.31–3.85 Å
Ba ×1 at 0.3620 0.7632 0.7713; neighbours 2 Cl at 3.05–3.11 Å, 8 Se at 3.29–4.04 Å
Ba ×1 at 0.8830 0.4897 0.7742; neighbours 2 Cl at 3.05–3.08 Å, 7 Se at 3.33–3.74 Å
Ga ×1 at 0.4724 0.2622 0.6671; neighbours 4 Se at 2.38–2.42 Å
Ga ×1 at 0.8560 0.0673 0.6678; neighbours 4 Se at 2.38–2.41 Å
Ga ×1 at 0.7441 0.1497 0.3218; neighbours 4 Se at 2.38–2.42 Å
Ga ×1 at 0.9267 0.5265 0.3382; neighbours 4 Se at 2.39–2.41 Å
Ga ×1 at 0.9923 0.0001 0.0005; neighbours 4 Se at 2.39–2.42 Å
Se ×1 at 0.1929 0.2809 0.8568; neighbours 2 Ga at 2.40–2.42 Å, 3 Ba at 3.40–4.04 Å
Se ×1 at 0.9631 0.8642 0.8454; neighbours 2 Ga at 2.39 Å, 2 Ba at 3.39–3.74 Å, 1 Cs at 3.77 Å
Se ×1 at 0.7127 0.0686 0.1315; neighbours 2 Ga at 2.38–2.41 Å, 2 Ba at 3.52–3.70 Å, 1 Cs at 3.62 Å
Se ×1 at 0.1289 0.8076 0.1548; neighbours 2 Ga at 2.40 Å, 2 Ba at 3.40–3.65 Å, 1 Cs at 3.79 Å
Se ×1 at 0.5581 0.0454 0.8561; neighbours 2 Ga at 2.38 Å, 2 Ba at 3.54–3.84 Å, 1 Cs at 3.65 Å
Se ×1 at 0.9478 0.4278 0.1413; neighbours 2 Ga at 2.39 Å, 3 Ba at 3.71–3.85 Å, 1 Cs at 4.13 Å
Se ×1 at 0.6536 0.5460 0.5362; neighbours 2 Ga at 2.39 Å, 1 Cs at 3.53 Å, 2 Ba at 3.54–3.76 Å
Se ×1 at 0.8357 0.9296 0.5086; neighbours 2 Ga at 2.41 Å, 3 Ba at 3.31–3.72 Å
Se ×1 at 0.4499 0.1721 0.4754; neighbours 2 Ga at 2.39–2.42 Å, 2 Ba at 3.29–3.64 Å, 1 Cs at 3.65 Å
Se ×1 at 0.0660 0.3427 0.4946; neighbours 2 Ga at 2.39 Å, 2 Ba at 3.33–3.75 Å, 1 Cs at 3.72 Å
Cl ×1 at 0.4982 0.4837 0.9836; neighbours 3 Ba at 3.04 Å, 1 Cs at 3.30 Å
Cl ×1 at 0.2400 0.7578 0.5182; neighbours 3 Ba at 3.08–3.15 Å, 1 Cs at 3.38 Å
Volume 585.4 Å³ per formula unit, formation energy -3085 kJ/mol

---

### Na7Ca2Sn2SiP5O24
Space group P1 (No. 1), 123 atoms in the conventional cell
Cell: a = 9.000 Å, b = 9.016 Å, c = 21.995 Å, α = 89.28 °, β = 89.96 °, γ = 60.09 °
Na: neighbours 5 to 8 O at 2.19–3.03 Å
Ca: neighbours 6 O at 2.15–2.41 Å
Si: neighbours 4 O at 1.58–1.68 Å
Sn: neighbours 6 O at 1.96–2.15 Å
P: neighbours 4 O at 1.48–1.59 Å
O: neighbours 0 to 1 P at 1.48–1.59 Å, 0 to 1 Sn at 1.96–2.15 Å, 0 to 4 Na at 2.19–3.03 Å, 0 to 1 Si at 1.58–1.68 Å, 0 to 1 Ca at 2.15–2.41 Å
Volume 515.6 Å³ per formula unit, formation energy -10314 kJ/mol

---

Relaxed crystal structure (±3 kJ/mol per atom)

### Fe4OF6
Space group P4_2/nmc (No. 137), 22 atoms in the conventional cell
Cell: a = 6.989 Å, c = 5.191 Å
Fe ×8; neighbours 5 F at 1.93–2.30 Å, 1 O at 1.98 Å
O ×2; neighbours 4 Fe at 1.98 Å
F ×4; neighbours 2 Fe at 1.93 Å
F ×8; neighbours 4 Fe at 2.12–2.30 Å
Volume 126.8 Å³ per formula unit, formation energy -2350 kJ/mol